Crystal structures (computed, ±0.05 eV/atom)

### Na2CaAs4O12
Space group P4/nbm (No. 125), 38 atoms in the conventional cell, origin choice 2
Cell: a = 9.882 Å, c = 5.127 Å
Na ×4 at 0.5000 0.0000 0.0000; neighbours 6 O at 2.26–2.61 Å
Ca ×2 at 0.7500 0.7500 0.0000; neighbours 8 O at 2.44 Å
As ×8 at 0.7500 0.4770 0.5000; neighbours 4 O at 1.63–1.76 Å
O ×8 at 0.6349 0.3651 0.3515; neighbours 2 As at 1.76 Å, 1 Na at 2.61 Å
O ×16 at 0.9447 0.6771 0.7423; neighbours 1 As at 1.63 Å, 1 Na at 2.26 Å, 1 Ca at 2.44 Å
Volume 250.3 Å³ per formula unit, formation energy -1.900 eV/atom

---

### Li9Co5Mn2O16
Space group P2 (No. 3), 32 atoms in the conventional cell
Cell: a = 4.846 Å, b = 11.287 Å, c = 4.942 Å, β = 108.63 °
Li ×1 at 0.0000 0.8578 0.5000; neighbours 6 O at 1.99–2.26 Å
Li ×1 at 0.5000 0.7441 0.5000; neighbours 6 O at 1.96–2.20 Å
Li ×1 at 0.0000 0.6373 0.5000; neighbours 6 O at 2.04–2.22 Å
Li ×1 at 0.5000 0.5125 0.5000; neighbours 6 O at 1.92–2.20 Å
Li ×1 at 0.0000 0.3813 0.5000; neighbours 6 O at 2.02–2.14 Å
Li ×1 at 0.5000 0.2474 0.5000; neighbours 6 O at 2.06–2.08 Å
Li ×1 at 0.0000 0.1226 0.5000; neighbours 6 O at 2.05–2.12 Å
Li ×1 at 0.5000 0.9940 0.5000; neighbours 6 O at 1.95–2.16 Å
Li ×1 at 0.0000 0.7448 0.0000; neighbours 6 O at 1.98–2.08 Å
Mn ×1 at 0.0000 0.9949 0.0000; neighbours 6 O at 1.82–1.99 Å
Mn ×1 at 0.5000 0.3774 0.0000; neighbours 6 O at 1.88–1.94 Å
Co ×1 at 0.5000 0.8734 0.0000; neighbours 6 O at 1.88–1.97 Å
Co ×1 at 0.5000 0.6277 0.0000; neighbours 6 O at 1.89–1.98 Å
Co ×1 at 0.0000 0.5021 0.0000; neighbours 6 O at 1.86–1.98 Å
Co ×1 at 0.0000 0.2501 0.0000; neighbours 6 O at 1.90 Å
Co ×1 at 0.5000 0.1256 0.0000; neighbours 6 O at 1.90–1.93 Å
O ×2 at 0.2590 0.0036 0.7801; neighbours 2 Co at 1.90–1.97 Å, 1 Mn at 1.91 Å, 3 Li at 2.05–2.26 Å
O ×2 at 0.7570 0.8855 0.7730; neighbours 1 Mn at 1.82 Å, 1 Co at 1.93 Å, 4 Li at 1.95–2.20 Å
O ×2 at 0.2820 0.7510 0.7727; neighbours 2 Co at 1.88 Å, 4 Li at 1.96–2.04 Å
O ×2 at 0.7550 0.6165 0.7742; neighbours 2 Co at 1.86–1.92 Å, 4 Li at 1.92–2.09 Å
O ×2 at 0.2610 0.4964 0.7793; neighbours 1 Mn at 1.88 Å, 2 Co at 1.92–1.98 Å, 3 Li at 2.02–2.22 Å
O ×2 at 0.7560 0.3721 0.7784; neighbours 1 Mn at 1.90 Å, 2 Co at 1.92–1.98 Å, 3 Li at 2.08–2.20 Å
O ×2 at 0.2606 0.2508 0.7799; neighbours 2 Co at 1.91–1.93 Å, 1 Mn at 1.94 Å, 3 Li at 2.07–2.14 Å
O ×2 at 0.7610 0.1276 0.7804; neighbours 2 Co at 1.90 Å, 1 Mn at 1.99 Å, 3 Li at 2.06–2.16 Å
Volume 256.1 Å³ per formula unit, formation energy -1.893 eV/atom

---

### Na6Zn7GeS12O48
Space group P1 (No. 1), 222 atoms in the conventional cell
Cell: a = 8.497 Å, b = 14.743 Å, c = 21.631 Å, α = 90.21 °, β = 90.10 °, γ = 90.09 °
Na: neighbours 6 to 9 O at 2.24–2.98 Å
Zn: neighbours 6 O at 1.97–2.25 Å
Ge: neighbours 6 O at 1.84–1.92 Å
S: neighbours 4 O at 1.44–1.55 Å
O: neighbours 1 S at 1.44–1.55 Å, 0 to 1 Zn at 1.97–2.25 Å, 0 to 3 Na at 2.24–2.98 Å, 0 to 1 Ge at 1.84–1.92 Å
Volume 903.2 Å³ per formula unit, formation energy -1.788 eV/atom

---

### Al3H7CP3NO13
Space group Pbca (No. 61), 224 atoms in the conventional cell
Cell: a = 10.150 Å, b = 16.783 Å, c = 13.994 Å
Al ×8 at 0.8313 0.8028 0.0269; neighbours 5 O at 1.77–1.91 Å
Al ×8 at 0.8738 0.6068 0.9401; neighbours 5 O at 1.78–1.90 Å
Al ×8 at 0.6120 0.6912 0.2561; neighbours 4 O at 1.73–1.75 Å
P ×8 at 0.8610 0.7971 0.2475; neighbours 4 O at 1.51–1.54 Å
P ×8 at 0.6242 0.6587 0.0442; neighbours 4 O at 1.52–1.55 Å
P ×8 at 0.8721 0.4176 0.9335; neighbours 4 O at 1.52–1.54 Å
H ×8 at 0.9773 0.0607 0.8865; neighbours 1 N at 1.03 Å
H ×8 at 0.9895 0.9621 0.8690; neighbours 1 N at 1.02 Å
H ×8 at 0.8447 0.0038 0.8938; neighbours 1 N at 1.03 Å
H ×8 at 0.0006 0.7183 0.9780; neighbours 1 O at 0.97 Å
H ×8 at 0.8469 0.0729 0.7423; neighbours 1 C at 1.08 Å
H ×8 at 0.9991 0.0234 0.7170; neighbours 1 C at 1.08 Å
H ×8 at 0.8520 0.9675 0.7303; neighbours 1 C at 1.09 Å
C ×8 at 0.9057 0.0199 0.7540; neighbours 3 H at 1.08 Å, 1 N at 1.49 Å
N ×8 at 0.9321 0.0114 0.8580; neighbours 3 H at 1.02 Å, 1 C at 1.49 Å
O ×8 at 0.8280 0.8305 0.1498; neighbours 1 P at 1.52 Å, 1 Al at 1.78 Å
O ×8 at 0.5951 0.6368 0.1498; neighbours 1 P at 1.55 Å, 1 Al at 1.75 Å
O ×8 at 0.9054 0.7129 0.9815; neighbours 1 H at 0.97 Å, 2 Al at 1.80–1.90 Å
O ×8 at 0.8399 0.8624 0.3205; neighbours 1 P at 1.51 Å, 1 Al at 1.78 Å
O ×8 at 0.7277 0.5999 0.0096; neighbours 1 P at 1.52 Å, 1 Al at 1.78 Å
O ×8 at 0.6705 0.7450 0.0372; neighbours 1 P at 1.53 Å, 1 Al at 1.90 Å
O ×8 at 0.9644 0.4161 0.0188; neighbours 1 P at 1.52 Å, 1 Al at 1.78 Å
O ×8 at 0.9326 0.3703 0.8501; neighbours 1 P at 1.54 Å, 1 Al at 1.73 Å
O ×8 at 0.8468 0.5022 0.9001; neighbours 1 P at 1.52 Å, 1 Al at 1.86 Å
O ×8 at 0.7395 0.3807 0.9591; neighbours 1 P at 1.52 Å, 1 Al at 1.77 Å
O ×8 at 0.7735 0.7246 0.2694; neighbours 1 P at 1.54 Å, 1 Al at 1.74 Å
O ×8 at 0.4990 0.6463 0.9863; neighbours 1 P at 1.52 Å, 1 Al at 1.91 Å
O ×8 at 0.0054 0.7714 0.2497; neighbours 1 P at 1.53 Å, 1 Al at 1.73 Å
Volume 298.0 Å³ per formula unit, formation energy -2.133 eV/atom

---

### MgRhO3
Space group P1 (No. 1), 5 atoms in the conventional cell
Cell: a = 3.816 Å, b = 3.844 Å, c = 5.436 Å, α = 110.43 °, β = 104.95 °, γ = 90.01 °
Mg ×1 at 0.0769 0.6169 0.7366; neighbours 5 O at 1.94–2.05 Å
Rh ×1 at 0.4795 0.9863 0.4723; neighbours 5 O at 1.80–2.01 Å
O ×1 at 0.0267 0.0472 0.5953; neighbours 2 Rh at 1.99 Å, 2 Mg at 2.04 Å
O ×1 at 0.3931 0.8058 0.1070; neighbours 1 Rh at 1.80 Å, 1 Mg at 1.94 Å
O ×1 at 0.5237 0.5437 0.5887; neighbours 2 Rh at 2.00 Å, 2 Mg at 2.04 Å
Volume 71.8 Å³ per formula unit, formation energy -1.258 eV/atom

---

### Li9Cr12Fe7O48
Space group P1 (No. 1), 76 atoms in the conventional cell
Cell: a = 4.988 Å, b = 10.060 Å, c = 17.053 Å, α = 89.87 °, β = 89.68 °, γ = 89.41 °
Li: neighbours 5 to 6 O at 1.98–2.34 Å
Cr: neighbours 4 O at 1.60–1.85 Å
Fe: neighbours 6 O at 1.89–2.15 Å
O: neighbours 1 Cr at 1.60–1.85 Å, 0 to 2 Fe at 1.89–2.15 Å, 0 to 2 Li at 1.98–2.34 Å
Volume 855.6 Å³ per formula unit, formation energy -1.813 eV/atom

---

### Li3V2OF7
Space group Cm (No. 8), 26 atoms in the conventional cell
Cell: a = 9.693 Å, b = 6.024 Å, c = 5.824 Å, β = 124.03 °
Li ×2 at 0.8762 0.0000 0.6201; neighbours 3 F at 1.86–1.90 Å, 1 O at 1.91 Å
Li ×2 at 0.5049 0.0000 0.5016; neighbours 5 F at 1.97–2.10 Å, 1 O at 2.03 Å
Li ×2 at 0.1178 0.0000 0.3767; neighbours 4 F at 1.87–1.93 Å
V ×4 at 0.7507 0.2388 0.9870; neighbours 1 O at 1.86 Å, 5 F at 1.91–2.07 Å
O ×2 at 0.7543 0.0000 0.7873; neighbours 2 V at 1.86 Å, 2 Li at 1.91–2.03 Å
F ×2 at 0.7489 0.0000 0.2272; neighbours 1 Li at 1.90 Å, 2 V at 2.01 Å
F ×2 at 0.2451 0.0000 0.2133; neighbours 2 Li at 1.93–2.10 Å, 2 V at 2.07 Å
F ×2 at 0.2505 0.0000 0.7677; neighbours 1 Li at 1.89 Å, 2 V at 2.03 Å
F ×4 at 0.5139 0.2520 0.7543; neighbours 2 Li at 1.86–2.08 Å, 1 V at 1.91 Å
F ×4 at 0.4856 0.2445 0.2607; neighbours 2 Li at 1.87–1.97 Å, 1 V at 1.92 Å
Volume 140.9 Å³ per formula unit, formation energy -3.063 eV/atom

---

### Mo12PN3O61
Space group P1 (No. 1), 77 atoms in the conventional cell
Cell: a = 9.986 Å, b = 10.411 Å, c = 11.784 Å, α = 85.73 °, β = 89.78 °, γ = 89.42 °
Mo: neighbours 5 to 6 O at 1.66–2.67 Å
P: neighbours 4 O at 1.53 Å
N: neighbours 0 to 1 O at 1.07 Å
O: neighbours 0 to 3 Mo at 1.66–2.67 Å, 0 to 1 N at 1.07 Å, 0 to 2 O at 1.26–1.44 Å, 0 to 1 P at 1.53 Å
Volume 1221.6 Å³ per formula unit, formation energy -0.977 eV/atom

* * *

Crystal structures (±0.7 kcal/mol per atom)

### Sr2YIrO6
Space group P2_1/c (No. 14), 20 atoms in the conventional cell
Cell: a = 5.753 Å, b = 5.784 Å, c = 9.945 Å, β = 125.01 °
Sr ×4 at 0.2417 0.9659 0.2491
Y ×2 at 0.5000 0.5000 0.5000
Ir ×2 at 0.0000 0.0000 0.5000
O ×4 at 0.3060 0.5162 0.2344
O ×4 at 0.1584 0.7716 0.9612
O ×4 at 0.2333 0.2000 0.4629
Volume 135.5 Å³ per formula unit, formation energy -607 kcal/mol

---

### Li2CoNiO4
Space group C2/m (No. 12), 16 atoms in the conventional cell
Cell: a = 9.450 Å, b = 2.789 Å, c = 4.972 Å, β = 98.44 °
Li ×4 at 0.2505 0.0000 0.2341
Co ×2 at 0.5000 0.0000 0.0000
Ni ×2 at 0.5000 0.5000 0.5000
O ×4 at 0.3942 0.0000 0.6404
O ×4 at 0.3849 0.5000 0.1155
Volume 64.8 Å³ per formula unit, formation energy -305 kcal/mol

* * *

Crystal structures (±0.03 eV per atom)

Li3Mn2O5
Space group P-1 (No. 2), 20 atoms in the conventional cell
Cell: a = 4.956 Å, b = 5.014 Å, c = 7.585 Å, α = 72.50 °, β = 73.03 °, γ = 78.98 °
Li ×2 at 0.3740 0.4736 0.7273
Li ×2 at 0.7761 0.4890 0.9024
Li ×1 at 0.0000 0.5000 0.5000
Li ×1 at 0.5000 0.0000 0.0000
Mn ×2 at 0.0927 0.9835 0.8105
Mn ×2 at 0.3063 0.0073 0.3904
O ×2 at 0.0285 0.7618 0.6636
O ×2 at 0.4199 0.7505 0.8481
O ×2 at 0.6674 0.7936 0.4262
O ×2 at 0.2393 0.7767 0.2562
O ×2 at 0.8722 0.7836 0.0437
Volume 85.4 Å³ per formula unit, formation energy -21.84 eV per formula unit

---

Cs7LiAu5O2
Space group Cm (No. 8), 30 atoms in the conventional cell
Cell: a = 11.400 Å, b = 15.650 Å, c = 6.230 Å, β = 115.30 °
Cs ×4 at 0.8167 0.8175 0.7604
Cs ×2 at 0.8067 0.0000 0.3147
Cs ×4 at 0.1958 0.8156 0.1217
Cs ×2 at 0.1794 0.0000 0.5817
Cs ×2 at 0.5553 0.0000 0.6883
Li ×2 at 0.3662 0.0000 0.1296
Au ×4 at 0.5089 0.1357 0.1646
Au ×4 at 0.5063 0.2857 0.4369
Au ×2 at 0.0119 0.0000 0.9656
O ×2 at 0.8190 0.0000 0.8256
O ×2 at 0.2085 0.0000 0.1109
Volume 502.4 Å³ per formula unit, formation energy -8.42 eV per formula unit

---

BiIr3C9O9
Space group P-1 (No. 2), 44 atoms in the conventional cell
Cell: a = 8.022 Å, b = 8.866 Å, c = 11.731 Å, α = 84.89 °, β = 78.36 °, γ = 69.00 °
Bi ×2 at 0.0476 0.1912 0.4146
Ir ×2 at 0.8571 0.5715 0.7166
Ir ×2 at 0.0357 0.2185 0.1816
Ir ×2 at 0.6350 0.8906 0.7448
C ×2 at 0.8627 0.7314 0.9741
C ×2 at 0.9143 0.5989 0.3184
C ×2 at 0.7849 0.3489 0.2001
C ×2 at 0.6082 0.1137 0.7424
C ×2 at 0.0165 0.0139 0.1653
C ×2 at 0.7295 0.5265 0.6111
C ×2 at 0.7523 0.4941 0.8623
C ×2 at 0.5188 0.1059 0.3603
C ×2 at 0.4928 0.8632 0.8930
O ×2 at 0.3886 0.8938 0.5773
O ×2 at 0.4014 0.7547 0.2592
O ×2 at 0.9959 0.1088 0.8443
O ×2 at 0.6343 0.4258 0.2126
O ×2 at 0.4024 0.8533 0.9800
O ×2 at 0.6949 0.4439 0.9478
O ×2 at 0.7784 0.7023 0.3398
O ×2 at 0.3494 0.4981 0.4515
O ×2 at 0.1973 0.2979 0.9333
Volume 381.4 Å³ per formula unit, formation energy -14.25 eV per formula unit

* * *

Ternary oxides from TiO2 and oxides of the lanthanides (±13 kJ/mol)

| element | reaction | energy per formula unit of product (kJ/mol) | change in volume (%) |
| --- | --- | --- | --- |
| La | La2O3 + TiO2 ⟶ La2TiO5 | -100 | 10.0 |
| Ce | Ce2O3 + TiO2 ⟶ Ce2TiO5 | -93 | 10.3 |
| Pr | Pr2O3 + TiO2 ⟶ Pr2TiO5 | -88 | 1.4 |
| Nd | Nd2O3 + TiO2 ⟶ Nd2TiO5 | -87 | 1.4 |
| Sm | Sm2O3 + TiO2 ⟶ Sm2TiO5 | -79 | 1.6 |
| Eu | Eu2O3 + TiO2 ⟶ Eu2TiO5 | -68 | 1.7 |
| Gd | Gd2O3 + TiO2 ⟶ Gd2TiO5 | -70 | 1.7 |
| Tb | Tb2O3 + TiO2 ⟶ Tb2TiO5 | -65 | 1.8 |
| Dy | Dy2O3 + TiO2 ⟶ Dy2TiO5 | -61 | 1.9 |
| Ho | Ho2O3 + TiO2 ⟶ Ho2TiO5 | -59 | 1.8 |
| Er | Er2O3 + TiO2 ⟶ Er2TiO5 | -56 | 1.8 |
| Tm | Tm2O3 + TiO2 ⟶ Tm2TiO5 | -48 | 1.9 |
| Yb | Yb2O3 + TiO2 ⟶ Yb2TiO5 | 21 | 0.9 |
| Lu | Lu2O3 + TiO2 ⟶ Lu2TiO5 | -31 | 2.0 |